Crystal structure (calculated, ±0.05 eV/atom)

### Ta2WFe
Space group Fm-3m (No. 225), 16 atoms in the conventional cell
Cell: a = 6.284 Å
Ta ×8 at 0.7500 0.7500 0.7500; neighbours 4 W at 2.72 Å, 4 Fe at 2.72 Å, 6 Ta at 3.14 Å
Fe ×4 at 0.5000 0.0000 0.5000; neighbours 8 Ta at 2.72 Å, 6 W at 3.14 Å
W ×4 at 0.5000 0.5000 0.5000; neighbours 8 Ta at 2.72 Å, 6 Fe at 3.14 Å
Volume 62.0 Å³ per formula unit, formation energy -0.083 eV/atom
Same arrangement of atoms: LiTiRh2, Er2TcAg, Hf2TcFe, NaRhCd2

* * *

Crystal structures (±5 kJ/mol per atom)

Tb3V4Fe32
Space group Cm (No. 8), 78 atoms in the conventional cell
Cell: a = 11.980 Å, b = 4.731 Å, c = 18.897 Å, β = 108.08 °
Tb ×2 at 0.0006 0.0000 0.0000; neighbours 18 Fe at 3.00–3.23 Å, 2 V at 3.05–3.13 Å, 2 Tb at 4.73 Å
Tb ×2 at 0.8296 0.5000 0.6651; neighbours 19 Fe at 3.01–3.25 Å, 1 V at 3.08 Å, 2 Tb at 4.73 Å
Tb ×2 at 0.6639 0.0000 0.3318; neighbours 19 Fe at 3.00–3.24 Å, 1 V at 3.16 Å, 2 Tb at 4.73 Å
V ×2 at 0.5713 0.0000 0.7859; neighbours 1 V at 2.41 Å, 12 Fe at 2.59–2.92 Å, 1 Tb at 3.08 Å
V ×2 at 0.4116 0.5000 0.4556; neighbours 13 Fe at 2.31–2.89 Å, 1 Tb at 3.16 Å
V ×2 at 0.2455 0.0000 0.1229; neighbours 13 Fe at 2.30–2.89 Å, 1 Tb at 3.13 Å
V ×2 at 0.7608 0.0000 0.8805; neighbours 1 V at 2.41 Å, 12 Fe at 2.59–2.92 Å, 1 Tb at 3.05 Å
Fe ×2 at 0.8481 0.5000 0.9243; neighbours 8 Fe at 2.43–2.69 Å, 2 V at 2.61 Å, 2 Tb at 3.06 Å
Fe ×2 at 0.6803 0.0000 0.5899; neighbours 10 Fe at 2.43–2.70 Å, 2 Tb at 3.04 Å
Fe ×2 at 0.5136 0.5000 0.2567; neighbours 10 Fe at 2.43–2.69 Å, 2 Tb at 3.04 Å
Fe ×2 at 0.4840 0.5000 0.7422; neighbours 8 Fe at 2.43–2.68 Å, 2 V at 2.61 Å, 2 Tb at 3.08 Å
Fe ×2 at 0.3191 0.0000 0.4094; neighbours 8 Fe at 2.42–2.68 Å, 2 V at 2.64 Å, 2 Tb at 3.08 Å
Fe ×2 at 0.1530 0.5000 0.0764; neighbours 8 Fe at 2.42–2.69 Å, 2 V at 2.64 Å, 2 Tb at 3.06 Å
Fe ×2 at 0.7592 0.0000 0.7404; neighbours 8 Fe at 2.44–2.70 Å, 2 V at 2.64 Å, 2 Tb at 3.01 Å
Fe ×2 at 0.5944 0.5000 0.4063; neighbours 9 Fe at 2.43–2.69 Å, 1 V at 2.63 Å, 2 Tb at 3.00 Å
Fe ×2 at 0.4276 0.0000 0.0733; neighbours 9 Fe at 2.44–2.68 Å, 1 V at 2.63 Å, 2 Tb at 3.00 Å
Fe ×2 at 0.5733 0.0000 0.9266; neighbours 8 Fe at 2.45–2.69 Å, 2 V at 2.65 Å, 2 Tb at 3.00 Å
Fe ×2 at 0.4070 0.5000 0.5934; neighbours 9 Fe at 2.43–2.70 Å, 1 V at 2.62 Å, 2 Tb at 3.01 Å
Fe ×2 at 0.2403 0.0000 0.2608; neighbours 9 Fe at 2.43–2.69 Å, 1 V at 2.63 Å, 2 Tb at 3.00 Å
Fe ×4 at 0.9162 0.2501 0.8333; neighbours 8 Fe at 2.36–2.60 Å, 2 V at 2.59 Å, 2 Tb at 3.22–3.24 Å
Fe ×4 at 0.7497 0.7496 0.4996; neighbours 9 Fe at 2.36–2.60 Å, 1 V at 2.62 Å, 2 Tb at 3.20–3.24 Å
Fe ×4 at 0.5833 0.2494 0.1665; neighbours 9 Fe at 2.36–2.61 Å, 1 V at 2.62 Å, 2 Tb at 3.20–3.22 Å
Fe ×4 at 0.5826 0.7496 0.6663; neighbours 9 Fe at 2.36–2.60 Å, 1 V at 2.59 Å, 2 Tb at 3.19–3.25 Å
Fe ×4 at 0.4164 0.2496 0.3332; neighbours 9 Fe at 2.36–2.60 Å, 1 V at 2.61 Å, 2 Tb at 3.20–3.24 Å
Fe ×4 at 0.2500 0.7500 0.0003; neighbours 8 Fe at 2.37–2.60 Å, 2 V at 2.59–2.62 Å, 2 Tb at 3.21–3.23 Å
Fe ×2 at 0.5924 0.5000 0.5460; neighbours 1 V at 2.31 Å, 12 Fe at 2.60–2.90 Å, 1 Tb at 3.03 Å
Fe ×2 at 0.4260 0.0000 0.2129; neighbours 1 V at 2.30 Å, 12 Fe at 2.59–2.90 Å, 1 Tb at 3.03 Å
Fe ×2 at 0.6187 0.5000 0.8808; neighbours 9 Fe at 2.40–2.63 Å, 4 V at 2.92 Å, 1 Tb at 3.01 Å
Fe ×2 at 0.4531 0.0000 0.5477; neighbours 11 Fe at 2.41–2.90 Å, 2 V at 2.89 Å, 1 Tb at 3.02 Å
Fe ×2 at 0.2868 0.5000 0.2147; neighbours 11 Fe at 2.41–2.90 Å, 2 V at 2.88 Å, 1 Tb at 3.01 Å
Fe ×2 at 0.7136 0.5000 0.7860; neighbours 9 Fe at 2.40–2.63 Å, 4 V at 2.91 Å, 1 Tb at 3.02 Å
Fe ×2 at 0.5485 0.0000 0.4526; neighbours 11 Fe at 2.41–2.90 Å, 2 V at 2.89 Å, 1 Tb at 3.01 Å
Fe ×2 at 0.3820 0.5000 0.1195; neighbours 11 Fe at 2.41–2.90 Å, 2 V at 2.89 Å, 1 Tb at 3.02 Å
Volume 509.1 Å³ per formula unit, formation energy -33 kJ/mol

TbFe2Zn20
Space group Fd-3m (No. 227), 184 atoms in the conventional cell, origin choice 2
Cell: a = 14.001 Å
Tb ×8 at 0.6250 0.1250 0.1250; neighbours 16 Zn at 3.03–3.11 Å
Zn ×16 at 0.5000 0.0000 0.0000; neighbours 12 Zn at 3.00 Å, 2 Tb at 3.03 Å
Zn ×96 at 0.0768 0.9413 0.3087; neighbours 10 Zn at 2.63–3.00 Å, 1 Fe at 2.69 Å, 1 Tb at 3.11 Å
Zn ×48 at 0.3750 0.8750 0.2395; neighbours 2 Fe at 2.48 Å, 10 Zn at 2.63–2.74 Å
Fe ×16 at 0.7500 0.5000 0.2500; neighbours 12 Zn at 2.48–2.69 Å
Volume 343.1 Å³ per formula unit, formation energy -299 kJ/mol